## Relaxed crystal structures (computed, machine-learned potential, ±5 kJ/mol per atom)

### PrNiIn2
Space group Cmcm (No. 63), 80 atoms in the conventional cell
Cell: a = 4.362 Å, b = 18.146 Å, c = 21.501 Å
Pr ×8 at 0.5000 0.4375 0.5802; neighbours 4 Ni at 2.94–4.09 Å, 9 In at 3.23–3.46 Å, 5 Pr at 3.70–4.36 Å
Pr ×8 at 0.5000 0.2278 0.6274; neighbours 5 Ni at 3.08–4.03 Å, 11 In at 3.22–3.49 Å, 3 Pr at 3.94–4.36 Å
Pr ×4 at 0.5000 0.4687 0.7500; neighbours 5 Ni at 2.78–3.06 Å, 8 In at 3.29–3.35 Å, 4 Pr at 3.70–4.36 Å
In ×4 at 0.0000 0.2240 0.7500; neighbours 2 Ni at 2.74 Å, 6 In at 3.00–3.23 Å, 4 Pr at 3.42 Å
In ×8 at 0.0000 0.3001 0.5334; neighbours 3 Ni at 2.63–2.72 Å, 4 In at 2.91–3.25 Å, 5 Pr at 3.25–3.49 Å
In ×8 at 0.0000 0.0987 0.6436; neighbours 3 Ni at 2.61–2.69 Å, 5 In at 3.14–3.23 Å, 4 Pr at 3.22–3.29 Å
In ×8 at 0.0000 0.3634 0.6748; neighbours 3 Ni at 2.76–2.85 Å, 3 In at 3.00–3.25 Å, 6 Pr at 3.27–3.44 Å
In ×4 at 0.5000 0.1088 0.7500; neighbours 2 Ni at 2.63 Å, 6 In at 3.02–3.17 Å, 4 Pr at 3.35–3.41 Å
In ×8 at 0.5000 0.0667 0.5423; neighbours 3 Ni at 2.66–2.72 Å, 4 In at 2.91–3.14 Å, 5 Pr at 3.30–3.45 Å
Ni ×8 at 0.5000 0.3447 0.4682; neighbours 6 In at 2.61–2.72 Å, 5 Pr at 2.94–4.09 Å
Ni ×8 at 0.5000 0.0139 0.6576; neighbours 5 In at 2.63–2.76 Å, 5 Pr at 3.06–3.93 Å
Ni ×4 at 0.5000 0.3153 0.7500; neighbours 6 In at 2.74–2.85 Å, 3 Pr at 2.78–3.08 Å
Volume 85.1 Å³ per formula unit, formation energy −221 kJ/mol

### RbCr4O8
Space group I4/m (No. 87), 26 atoms in the conventional cell
Cell: a = 9.770 Å, c = 2.944 Å
Rb ×2 at 0.0000 0.0000 0.5000; neighbours 12 O at 2.90–3.31 Å
Cr ×8 at 0.3363 0.8474 0.5000; neighbours 6 O at 1.87–1.96 Å
O ×8 at 0.5386 0.1638 0.0000; neighbours 3 Cr at 1.87–1.92 Å, 1 Rb at 3.31 Å
O ×8 at 0.6551 0.7036 0.5000; neighbours 3 Cr at 1.92–1.96 Å, 2 Rb at 2.90 Å
Volume 140.5 Å³ per formula unit, formation energy −2675 kJ/mol

### NpSiO3
Space group Pm-3m (No. 221), 5 atoms in the conventional cell
Cell: a = 3.748 Å
Np ×1 at 0.5000 0.5000 0.5000; neighbours 12 O at 2.65 Å
Si ×1 at 0.0000 0.0000 0.0000; neighbours 6 O at 1.87 Å
O ×3 at 0.0000 0.0000 0.5000; neighbours 2 Si at 1.87 Å, 4 Np at 2.65 Å
Volume 52.6 Å³ per formula unit, formation energy −1207 kJ/mol

### Ba4CoN4
Space group P-1 (No. 2), 18 atoms in the conventional cell
Cell: a = 6.600 Å, b = 6.968 Å, c = 9.493 Å, α = 71.58 °, β = 74.63 °, γ = 69.30 °
Ba ×2 at 0.3945 0.1816 0.8460; neighbours 6 N at 2.75–3.14 Å
Ba ×2 at 0.8244 0.3178 0.9735; neighbours 6 N at 2.73–3.22 Å
Ba ×2 at 0.5889 0.2212 0.3525; neighbours 5 N at 2.61–3.67 Å
Ba ×2 at 0.0643 0.7456 0.4343; neighbours 4 N at 2.63–2.87 Å
Co ×2 at 0.1758 0.1957 0.2234; neighbours 4 N at 1.80–1.84 Å
N ×2 at 0.2669 0.0320 0.4028; neighbours 1 Co at 1.84 Å, 5 Ba at 2.61–3.14 Å
N ×2 at 0.1378 0.0086 0.1439; neighbours 1 Co at 1.81 Å, 6 Ba at 2.74–3.67 Å
N ×2 at 0.4224 0.2590 0.1057; neighbours 1 Co at 1.82 Å, 5 Ba at 2.73–2.81 Å
N ×2 at 0.0618 0.5816 0.7528; neighbours 1 Co at 1.80 Å, 5 Ba at 2.84–3.22 Å
Volume 190.8 Å³ per formula unit, formation energy −300 kJ/mol

### NaBa3BiO6
Space group R-3c (No. 167), 66 atoms in the conventional cell
Cell: a = 10.344 Å, c = 12.069 Å
Ba ×18 at 0.9813 0.6667 0.4167; neighbours 8 O at 2.64–3.02 Å
Na ×6 at 0.6667 0.3333 0.5833; neighbours 6 O at 2.47 Å
Bi ×6 at 0.0000 0.0000 0.5000; neighbours 6 O at 2.11 Å
O ×36 at 0.0207 0.1752 0.3976; neighbours 1 Bi at 2.11 Å, 1 Na at 2.47 Å, 4 Ba at 2.64–3.02 Å
Volume 186.4 Å³ per formula unit, formation energy −2498 kJ/mol

### H4P3N5Cl4
Space group P2_1/c (No. 14), 128 atoms in the conventional cell
Cell: a = 8.256 Å, b = 22.693 Å, c = 11.271 Å, β = 104.50 °
P ×4 at 0.3059 0.1355 0.0077; neighbours 4 N at 1.62–1.63 Å
P ×4 at 0.4969 0.2200 0.1629; neighbours 2 N at 1.56–1.58 Å, 2 Cl at 2.01 Å
P ×4 at 0.1864 0.1912 0.1885; neighbours 2 N at 1.56–1.59 Å, 2 Cl at 2.00 Å
P ×4 at 0.2293 0.9164 0.1100; neighbours 4 N at 1.62 Å
P ×4 at 0.1498 0.9467 0.3293; neighbours 2 N at 1.56–1.58 Å, 2 Cl at 2.00 Å
P ×4 at 0.4592 0.9737 0.3017; neighbours 2 N at 1.57 Å, 2 Cl at 2.00 Å
H ×4 at 0.3751 0.0412 0.0695; neighbours 1 N at 1.02 Å
H ×4 at 0.4087 0.0564 0.9318; neighbours 1 N at 1.02 Å
H ×4 at 0.2734 0.1949 0.8371; neighbours 1 N at 1.01 Å
H ×4 at 0.1170 0.1422 0.8211; neighbours 1 N at 1.01 Å
H ×4 at 0.0434 0.9235 0.9259; neighbours 1 N at 1.01 Å
H ×4 at 0.1584 0.9869 0.9605; neighbours 1 N at 1.01 Å
H ×4 at 0.2640 0.8190 0.1523; neighbours 1 N at 1.01 Å
H ×4 at 0.3363 0.8377 0.0287; neighbours 1 N at 1.02 Å
N ×4 at 0.1830 0.1383 0.0991; neighbours 2 P at 1.56–1.62 Å
N ×4 at 0.4755 0.1736 0.0581; neighbours 2 P at 1.56–1.62 Å
N ×4 at 0.3469 0.2326 0.2238; neighbours 2 P at 1.58 Å
N ×4 at 0.3374 0.0652 0.9915; neighbours 2 H at 1.02 Å, 1 P at 1.63 Å
N ×4 at 0.2277 0.1587 0.8695; neighbours 2 H at 1.01 Å, 1 P at 1.62 Å
N ×4 at 0.3961 0.9559 0.1629; neighbours 2 P at 1.57–1.63 Å
N ×4 at 0.1075 0.9150 0.2022; neighbours 2 P at 1.56–1.62 Å
N ×4 at 0.3326 0.9706 0.3858; neighbours 2 P at 1.58 Å
N ×4 at 0.1502 0.9430 0.9740; neighbours 2 H at 1.01 Å, 1 P at 1.63 Å
N ×4 at 0.2579 0.8474 0.0826; neighbours 2 H at 1.01 Å, 1 P at 1.62 Å
Cl ×4 at 0.6999 0.2005 0.2983; neighbours 1 P at 2.01 Å
Cl ×4 at 0.5681 0.2970 0.1044; neighbours 1 P at 2.01 Å
Cl ×4 at 0.9903 0.2451 0.1294; neighbours 1 P at 2.01 Å
Cl ×4 at 0.1439 0.1608 0.3445; neighbours 1 P at 2.00 Å
Cl ×4 at 0.0929 0.8916 0.4523; neighbours 1 P at 2.01 Å
Cl ×4 at 0.9879 0.0125 0.3285; neighbours 1 P at 2.00 Å
Cl ×4 at 0.6633 0.9277 0.3832; neighbours 1 P at 2.00 Å
Cl ×4 at 0.5510 0.0556 0.3072; neighbours 1 P at 2.00 Å
Volume 255.6 Å³ per formula unit, formation energy −807 kJ/mol

### Al2SiO5
Space group P-1 (No. 2), 32 atoms in the conventional cell
Cell: a = 5.181 Å, b = 8.894 Å, c = 9.917 Å, α = 85.99 °, β = 89.53 °, γ = 83.85 °
Al ×2 at 0.0806 0.5350 0.1253; neighbours 6 O at 1.83–2.00 Å
Al ×2 at 0.9884 0.1284 0.9276; neighbours 4 O at 1.70–1.81 Å
Al ×2 at 0.4446 0.3621 0.8624; neighbours 5 O at 1.76–1.89 Å
Al ×2 at 0.8759 0.1774 0.2286; neighbours 4 O at 1.72–1.78 Å
Si ×2 at 0.3677 0.3240 0.2752; neighbours 4 O at 1.59–1.66 Å
Si ×2 at 0.6218 0.1148 0.4957; neighbours 2 O at 1.62–1.69 Å, 1 Si at 2.51 Å
O ×2 at 0.7784 0.5508 0.0253; neighbours 3 Al at 1.76–1.85 Å
O ×2 at 0.2567 0.1989 0.8365; neighbours 1 O at 1.54 Å, 2 Al at 1.80–1.87 Å
O ×2 at 0.9402 0.6641 0.7733; neighbours 1 Si at 1.66 Å, 2 Al at 1.78–1.99 Å
O ×2 at 0.1557 0.3445 0.7522; neighbours 1 O at 1.54 Å, 2 Al at 1.89–2.00 Å
O ×2 at 0.3871 0.5039 0.2377; neighbours 1 Si at 1.63 Å, 2 Al at 1.79–1.93 Å
O ×2 at 0.5573 0.2271 0.1789; neighbours 1 Si at 1.59 Å, 1 Al at 1.73 Å
O ×2 at 0.4178 0.2619 0.4301; neighbours 2 Si at 1.61–1.69 Å
O ×2 at 0.9736 0.9366 0.8960; neighbours 3 Al at 1.77–1.81 Å
O ×2 at 0.1383 0.9036 0.6097; neighbours 1 Si at 1.62 Å, 1 Al at 1.72 Å
O ×2 at 0.7604 0.2808 0.9127; neighbours 3 Al at 1.70–1.92 Å
Volume 113.3 Å³ per formula unit, formation energy −2121 kJ/mol

### Sm2Fe2As2O
Space group P-4m2 (No. 115), 7 atoms in the conventional cell
Cell: a = 3.800 Å, c = 8.504 Å
Sm ×2 at 0.5000 0.0000 0.3415; neighbours 2 O at 2.33 Å, 4 As at 2.99 Å, 4 Fe at 3.47 Å
Fe ×1 at 0.5000 0.5000 0.0000; neighbours 4 As at 2.47 Å, 4 Fe at 2.69 Å, 4 Sm at 3.47 Å
Fe ×1 at 0.0000 0.0000 0.0000; neighbours 4 As at 2.47 Å, 4 Fe at 2.69 Å, 4 Sm at 3.47 Å
As ×2 at 0.5000 0.0000 0.8136; neighbours 4 Fe at 2.47 Å, 4 Sm at 2.99 Å
O ×1 at 0.5000 0.5000 0.5000; neighbours 4 Sm at 2.33 Å
Volume 122.8 Å³ per formula unit, formation energy −976 kJ/mol